# Crystal structure (calculated, ±0.03 eV/atom)

Li5Fe7O3F13
Space group Cm (No. 8), 56 atoms in the conventional cell
Cell: a = 10.372 Å, b = 6.068 Å, c = 10.598 Å, β = 109.49 °
Li ×2 at 0.1354 0.5000 0.8890; neighbours 4 F at 1.86–1.89 Å
Li ×2 at 0.9942 0.0000 0.9812; neighbours 3 F at 1.97–2.13 Å, 1 O at 2.02 Å
Li ×2 at 0.6217 0.5000 0.3852; neighbours 2 O at 1.97–2.15 Å, 2 F at 1.98 Å
Li ×2 at 0.4992 0.0000 0.4858; neighbours 4 F at 1.89 Å
Li ×2 at 0.5706 0.0000 0.1935; neighbours 6 F at 1.97–2.17 Å
Fe ×4 at 0.8169 0.2509 0.6864; neighbours 2 O at 1.95–1.97 Å, 4 F at 2.16–2.24 Å
Fe ×2 at 0.8254 0.5000 0.9421; neighbours 6 F at 2.02–2.13 Å
Fe ×2 at 0.5655 0.5000 0.6882; neighbours 2 O at 1.94–1.96 Å, 4 F at 2.20–2.23 Å
Fe ×4 at 0.3227 0.2618 0.1951; neighbours 1 O at 1.93 Å, 5 F at 2.08–2.14 Å
Fe ×2 at 0.8140 0.0000 0.4284; neighbours 1 O at 1.95 Å, 5 F at 2.04–2.14 Å
O ×2 at 0.7023 0.5000 0.5998; neighbours 3 Fe at 1.94 Å, 1 Li at 2.15 Å
O ×2 at 0.9288 0.0000 0.7791; neighbours 3 Fe at 1.96 Å, 1 Li at 2.02 Å
O ×2 at 0.9203 0.0000 0.3077; neighbours 3 Fe at 1.93–1.95 Å, 1 Li at 1.97 Å
F ×2 at 0.9456 0.5000 0.8214; neighbours 1 Li at 1.86 Å, 3 Fe at 2.06–2.20 Å
F ×4 at 0.7004 0.2580 0.8304; neighbours 1 Li at 1.89 Å, 3 Fe at 2.05–2.24 Å
F ×4 at 0.4365 0.2504 0.5544; neighbours 1 Li at 1.89 Å, 3 Fe at 2.14–2.20 Å
F ×2 at 0.6938 0.0000 0.5460; neighbours 1 Li at 1.90 Å, 3 Fe at 2.04–2.21 Å
F ×4 at 0.6843 0.7569 0.3057; neighbours 2 Li at 1.98–2.01 Å, 2 Fe at 2.12 Å
F ×2 at 0.6844 0.0000 0.0746; neighbours 2 Li at 1.86–1.99 Å, 2 Fe at 2.13 Å
F ×2 at 0.4426 0.0000 0.2959; neighbours 2 Li at 1.90–1.97 Å, 2 Fe at 2.08 Å
F ×4 at 0.4378 0.7601 0.0611; neighbours 2 Li at 1.97–2.17 Å, 2 Fe at 2.02–2.14 Å
F ×2 at 0.2108 0.0000 0.0761; neighbours 3 Fe at 2.12–2.13 Å, 1 Li at 2.13 Å
Volume 314.4 Å³ per formula unit, formation energy −2.423 eV/atom